Relaxed crystal structure (calculated, ±1.2 kcal/mol per atom)

Mg4Si3
Space group P1 (No. 1), 28 atoms in the conventional cell
Cell: a = 6.727 Å, b = 7.037 Å, c = 12.066 Å, α = 90.74 °, β = 95.53 °, γ = 104.95 °
Mg ×1 at 0.0499 0.3132 0.0619
Mg ×1 at 0.5921 0.3485 0.1131
Mg ×1 at 0.1741 0.0133 0.5358
Mg ×1 at 0.4083 0.8692 0.7530
Mg ×1 at 0.1820 0.9276 0.1516
Mg ×1 at 0.7074 0.8918 0.1212
Mg ×1 at 0.1509 0.4735 0.6250
Mg ×1 at 0.8005 0.6957 0.6389
Mg ×1 at 0.1362 0.6551 0.3556
Mg ×1 at 0.6656 0.6531 0.3478
Mg ×1 at 0.0682 0.0770 0.7850
Mg ×1 at 0.7431 0.1073 0.6025
Mg ×1 at 0.5430 0.0263 0.3565
Mg ×1 at 0.2696 0.2924 0.3019
Mg ×1 at 0.4162 0.4664 0.8701
Mg ×1 at 0.8687 0.4227 0.8193
Si ×1 at 0.8318 0.3962 0.4607
Si ×1 at 0.4511 0.7631 0.5245
Si ×1 at 0.8794 0.6386 0.0161
Si ×1 at 0.3575 0.0683 0.9572
Si ×1 at 0.3671 0.6215 0.1765
Si ×1 at 0.8643 0.2733 0.2760
Si ×1 at 0.4618 0.2735 0.6857
Si ×1 at 0.7517 0.7849 0.8565
Si ×1 at 0.4810 0.4041 0.5019
Si ×1 at 0.9626 0.9726 0.3272
Si ×1 at 0.2406 0.6971 0.9839
Si ×1 at 0.7183 0.0927 0.9305
Volume 137.2 Å³ per formula unit, formation energy 11 kcal/mol